Crystal structures (calculated, machine-learned potential, ±0.05 eV/atom)

### Sr14Hg51
Space group P-6 (No. 174), 65 atoms in the conventional cell
Cell: a = 13.636 Å, c = 9.886 Å
Sr ×3 at 0.1288 0.6573 0.0000; neighbours 14 Hg at 3.27–3.63 Å, 3 Sr at 4.33–4.72 Å
Sr ×3 at 0.2006 0.0046 0.0000; neighbours 14 Hg at 3.27–3.52 Å, 3 Sr at 4.33–4.69 Å
Sr ×3 at 0.7840 0.0653 0.5000; neighbours 14 Hg at 3.27–3.62 Å, 2 Sr at 4.72–4.80 Å
Sr ×3 at 0.5484 0.6147 0.5000; neighbours 14 Hg at 3.25–3.55 Å, 2 Sr at 4.72–4.80 Å
Sr ×2 at 0.6667 0.3333 0.2028; neighbours 15 Hg at 3.32–3.52 Å, 1 Sr at 4.01 Å
Hg ×6 at 0.1568 0.7111 0.3486; neighbours 7 Hg at 2.92–3.25 Å, 4 Sr at 3.42–3.50 Å
Hg ×6 at 0.1693 0.9491 0.3494; neighbours 7 Hg at 2.93–3.27 Å, 4 Sr at 3.40–3.52 Å
Hg ×3 at 0.7237 0.1577 0.0000; neighbours 8 Hg at 2.87–3.17 Å, 4 Sr at 3.46–3.50 Å
Hg ×3 at 0.6085 0.5100 0.0000; neighbours 8 Hg at 2.87–3.20 Å, 4 Sr at 3.39–3.52 Å
Hg ×1 at 0.3333 0.6667 0.5000; neighbours 8 Hg at 3.02–3.14 Å, 3 Sr at 3.34 Å
Hg ×1 at 0.0000 0.0000 0.5000; neighbours 8 Hg at 3.01–3.10 Å, 3 Sr at 3.48 Å
Hg ×6 at 0.7757 0.0004 0.1638; neighbours 7 Hg at 2.98–3.26 Å, 4 Sr at 3.27–3.43 Å
Hg ×6 at 0.5584 0.6713 0.1633; neighbours 6 Hg at 3.00–3.27 Å, 4 Sr at 3.27–3.40 Å
Hg ×6 at 0.8671 0.2587 0.2636; neighbours 7 Hg at 2.93–3.28 Å, 4 Sr at 3.27–3.55 Å
Hg ×6 at 0.4751 0.4073 0.2777; neighbours 6 Hg at 2.92–3.28 Å, 4 Sr at 3.32–3.63 Å
Hg ×2 at 0.3333 0.6667 0.1947; neighbours 7 Hg at 3.02–3.15 Å, 3 Sr at 3.34 Å
Hg ×2 at 0.0000 0.0000 0.1952; neighbours 7 Hg at 3.01–3.12 Å, 3 Sr at 3.32 Å
Hg ×3 at 0.7920 0.3349 0.5000; neighbours 6 Hg at 2.94–3.20 Å, 4 Sr at 3.25–3.62 Å
Volume 1591.9 Å³ per formula unit, formation energy -0.453 eV/atom

---

### Sr3Hg
Space group Pm-3m (No. 221), 4 atoms in the conventional cell
Cell: a = 5.407 Å
Sr ×3 at 0.0000 0.0000 0.5000; neighbours 4 Hg at 3.82 Å, 8 Sr at 3.82 Å
Hg ×1 at 0.5000 0.5000 0.5000; neighbours 12 Sr at 3.82 Å
Volume 158.1 Å³ per formula unit, formation energy -0.093 eV/atom

---

### SrHg8
Space group Pnma (No. 62), 72 atoms in the conventional cell
Cell: a = 13.282 Å, b = 4.880 Å, c = 26.384 Å
Sr ×4 at 0.5479 0.2500 0.2999; neighbours 16 Hg at 3.41–4.04 Å
Sr ×4 at 0.5787 0.2500 0.9063; neighbours 16 Hg at 3.37–3.87 Å
Hg ×4 at 0.5086 0.2500 0.4517; neighbours 7 Hg at 2.88–3.08 Å, 1 Sr at 4.04 Å
Hg ×4 at 0.5679 0.2500 0.1599; neighbours 7 Hg at 2.90–3.17 Å, 3 Sr at 3.58–3.70 Å
Hg ×4 at 0.5726 0.2500 0.7705; neighbours 5 Hg at 2.86–2.97 Å, 3 Sr at 3.46–3.59 Å
Hg ×4 at 0.6191 0.2500 0.6646; neighbours 8 Hg at 2.86–3.26 Å, 2 Sr at 3.43 Å
Hg ×4 at 0.6326 0.2500 0.5411; neighbours 10 Hg at 2.88–3.26 Å
Hg ×4 at 0.7206 0.2500 0.4081; neighbours 7 Hg at 2.91–3.18 Å, 3 Sr at 3.61–3.66 Å
Hg ×4 at 0.7731 0.2500 0.2166; neighbours 7 Hg at 2.94–3.14 Å, 2 Sr at 3.68–3.71 Å
Hg ×4 at 0.7757 0.2500 0.8175; neighbours 5 Hg at 2.87–2.98 Å, 3 Sr at 3.41–3.51 Å
Hg ×4 at 0.7827 0.2500 0.9854; neighbours 9 Hg at 3.06–3.22 Å, 1 Sr at 3.42 Å
Hg ×4 at 0.8152 0.2500 0.1062; neighbours 9 Hg at 2.97–3.22 Å, 1 Sr at 3.96 Å
Hg ×4 at 0.8261 0.2500 0.6046; neighbours 10 Hg at 2.98–3.17 Å, 1 Sr at 3.37 Å
Hg ×4 at 0.8533 0.2500 0.3204; neighbours 7 Hg at 2.90–2.98 Å, 2 Sr at 3.45 Å
Hg ×4 at 0.8575 0.2500 0.7164; neighbours 7 Hg at 2.88–3.03 Å, 2 Sr at 3.52 Å
Hg ×4 at 0.8700 0.2500 0.4912; neighbours 7 Hg at 2.94–3.18 Å, 3 Sr at 3.38–3.87 Å
Hg ×4 at 0.9282 0.2500 0.8949; neighbours 8 Hg at 2.87–3.20 Å, 2 Sr at 3.51 Å
Hg ×4 at 0.0813 0.2500 0.4516; neighbours 7 Hg at 2.94–3.15 Å, 3 Sr at 3.45–3.75 Å
Volume 213.8 Å³ per formula unit, formation energy -0.250 eV/atom

---

### SrHg2
Space group Imma (No. 74), 12 atoms in the conventional cell
Cell: a = 4.972 Å, b = 7.677 Å, c = 8.527 Å
Sr ×4 at 0.0000 0.7500 0.5321; neighbours 12 Hg at 3.40–3.52 Å, 4 Sr at 3.88–4.47 Å
Hg ×8 at 0.5000 0.0386 0.6657; neighbours 4 Hg at 2.87–3.25 Å, 6 Sr at 3.40–3.52 Å
Volume 81.4 Å³ per formula unit, formation energy -0.586 eV/atom